Crystal structure (calculated, from a machine-learned potential, ±0.7 kcal/mol per atom)

### K3Ta2S11
Space group C2/c (No. 15), 128 atoms in the conventional cell
Cell: a = 35.369 Å, b = 7.822 Å, c = 12.077 Å, β = 100.72 °
K ×8 at 0.9671 0.3264 0.4067; neighbours 9 S at 3.20–3.75 Å
K ×8 at 0.8826 0.2278 0.6711; neighbours 11 S at 3.21–3.99 Å
K ×8 at 0.7091 0.3483 0.7570; neighbours 10 S at 3.22–3.71 Å
Ta ×8 at 0.5822 0.8005 0.4270; neighbours 7 S at 2.23–2.86 Å
Ta ×8 at 0.8227 0.2864 0.9195; neighbours 7 S at 2.22–2.86 Å
S ×8 at 0.9549 0.5173 0.1494; neighbours 1 Ta at 2.23 Å, 4 K at 3.28–3.40 Å
S ×8 at 0.8169 0.0081 0.0036; neighbours 1 S at 2.09 Å, 1 Ta at 2.43 Å, 3 K at 3.34–3.38 Å
S ×8 at 0.7968 0.2622 0.7381; neighbours 1 Ta at 2.22 Å, 3 K at 3.22–3.29 Å
S ×8 at 0.9626 0.0631 0.0714; neighbours 1 S at 2.08 Å, 1 Ta at 2.44 Å, 3 K at 3.20–3.99 Å
S ×8 at 0.6190 0.9602 0.5967; neighbours 1 S at 2.07 Å, 2 Ta at 2.51–2.54 Å, 2 K at 3.35–3.47 Å
S ×8 at 0.8948 0.1706 0.2302; neighbours 1 S at 2.08 Å, 1 Ta at 2.42 Å, 3 K at 3.21–3.71 Å
S ×8 at 0.8593 0.3608 0.1461; neighbours 1 S at 2.08 Å, 2 Ta at 2.44–2.86 Å, 2 K at 3.31 Å
S ×8 at 0.7657 0.6370 0.4995; neighbours 1 S at 2.09 Å, 1 Ta at 2.47 Å, 2 K at 3.23–3.35 Å
S ×8 at 0.8688 0.9523 0.4491; neighbours 1 S at 2.09 Å, 2 Ta at 2.46–2.86 Å, 3 K at 3.40–3.75 Å
S ×8 at 0.8352 0.4056 0.4455; neighbours 1 S at 2.07 Å, 1 Ta at 2.46 Å, 2 K at 3.24–3.31 Å
S ×8 at 0.5493 0.2986 0.0785; neighbours 1 S at 2.08 Å, 1 Ta at 2.47 Å, 3 K at 3.39–3.75 Å
Volume 410.4 Å³ per formula unit, formation energy -363 kcal/mol